# Cu11In9 polymorphs (calculated, machine-learned potential, ±3 kcal/mol)

1) P2/m, 326.3 Å³ per formula unit, energy above the lowest 0.0 kcal/mol
   In: 6 to 9 Cu at 2.58–2.98 Å, 2 to 6 In at 3.04–3.41 Å
   Cu: 4 to 7 Cu at 2.48–3.27 Å, 5 to 7 In at 2.58–2.98 Å
2) C2/m, 326.3 Å³ per formula unit, energy above the lowest 0.9 kcal/mol
   In: 6 to 9 Cu at 2.58–3.01 Å, 2 to 6 In at 3.01–3.46 Å
   Cu: 5 to 7 In at 2.58–3.01 Å, 4 to 7 Cu at 2.48–3.21 Å